Reactions of solids, 0 K (computed, from a machine-learned potential)

5 Cr2S3 + BaS ⟶ BaCr10S16   -18 ± 14 kcal/mol
2 BaS + As2S3 ⟶ Ba2As2S5   -24 ± 5 kcal/mol
5 Na2O + 4 MnO ⟶ Na10Mn4O9   -14 ± 9 kcal/mol
2 CuO + SeO2 ⟶ Cu2SeO4   -14 ± 5 kcal/mol
5 Al2O3 + H2O ⟶ 2 Al5HO8   -2 ± 20 kcal/mol
7 Li2O + Ta2O5 ⟶ 2 Li7TaO6   -72 ± 11 kcal/mol
7 Ca3N2 + Hf3N4 ⟶ 3 Ca7HfN6   -38 ± 30 kcal/mol
Re2O7 + Rb2O ⟶ 2 RbReO4   -150 ± 5 kcal/mol


CsCl + 2 PrCl3 ⟶ CsPr2Cl7   -5 ± 1.7 kcal/mol
2 CuO + Ho2O3 ⟶ Cu2Ho2O5   -1 ± 3 kcal/mol
FeF3 + 2 RbF ⟶ Rb2FeF5   -30 ± 1.3 kcal/mol
B2S3 + Sm2S3 ⟶ 2 SmBS3   3 ± 5 kcal/mol
KF + 3 YF3 ⟶ KY3F10   -11 ± 2 kcal/mol
2 AuF3 + ZnF2 ⟶ ZnAu2F8   -11 ± 1.8 kcal/mol
3 RbCl + 2 CuCl2 ⟶ Rb3Cu2Cl7   -10 ± 2 kcal/mol
4 WO3 + Na2O ⟶ Na2W4O13   -78 ± 7 kcal/mol


3 HfO2 + SnO2 -> Hf3SnO8
Formation energies (eV): HfO2 -11.63; SnO2 -6.00; Hf3SnO8 -40.42.
ΔE = 1×(-40.42) − 3×(-11.63) − 1×(-6.00) = 0.47 ± 0.2 eV

3 AlCl3 + TbCl3 -> TbAl3Cl12
Formation energies (eV): AlCl3 -7.37; TbCl3 -10.49; TbAl3Cl12 -32.29.
ΔE = 1×(-32.29) − 3×(-7.37) − 1×(-10.49) = 0.31 ± 0.12 eV

KF + 2 ErF3 -> KEr2F7
Formation energies (eV): KF -5.888; ErF3 -17.693; KEr2F7 -41.637.
ΔE = 1×(-41.637) − 1×(-5.888) − 2×(-17.693) ≈ -0.36 ± 0.07 eV

WO3 + 3 CuO -> Cu3WO6
Formation energies (eV): WO3 -8.819; CuO -1.609; Cu3WO6 -13.724.
ΔE = 1×(-13.724) − 1×(-8.819) − 3×(-1.609) ≈ -0.08 ± 0.17 eV